## Relaxed crystal structures (calculated, machine-learned potential, ±0.7 kcal/mol per atom)

NaEu2Cl6
Space group P3 (No. 143), 27 atoms in the conventional cell
Cell: a = 12.928 Å, c = 4.303 Å
Eu ×3 at 0.6667 1.0000 0.7404
Eu ×3 at 0.6667 0.6667 0.2399
Na ×1 at 0.0000 0.0000 0.0122
Na ×1 at 0.6667 0.3333 0.4688
Na ×1 at 0.3333 0.6667 0.0105
Cl ×3 at 0.7678 0.9311 0.2398
Cl ×3 at 0.9224 0.1491 0.7406
Cl ×3 at 0.1842 0.4400 0.7390
Cl ×3 at 0.4023 0.5035 0.2384
Cl ×3 at 0.4345 0.2644 0.2416
Cl ×3 at 0.5891 0.4824 0.7399
Volume 207.6 Å³ per formula unit, formation energy -521 kcal/mol
Same arrangement of atoms: NaSm2Cl6

Li5Cu5Mn2O12
Space group C2 (No. 5), 48 atoms in the conventional cell
Cell: a = 5.324 Å, b = 8.378 Å, c = 9.467 Å, β = 93.38 °
Li ×4 at 0.7544 0.0830 0.2464
Li ×4 at 0.7601 0.9134 0.7533
Li ×2 at 0.5000 0.5849 0.0000
Mn ×2 at 0.5000 0.2586 0.0000
Mn ×2 at 0.5000 0.7490 0.5000
Cu ×2 at 0.5000 0.4165 0.5000
Cu ×4 at 0.2562 0.7471 0.7526
Cu ×2 at 0.5000 0.0800 0.5000
Cu ×2 at 0.5000 0.9209 0.0000
O ×4 at 0.1049 0.9039 0.8680
O ×4 at 0.6705 0.2480 0.3999
O ×4 at 0.6037 0.0890 0.8798
O ×4 at 0.6030 0.9063 0.3739
O ×4 at 0.6656 0.7625 0.9028
O ×4 at 0.1014 0.0915 0.3723
Volume 210.8 Å³ per formula unit, formation energy -845 kcal/mol

---

## Relaxed crystal structures (±6 kJ/mol per atom)

Li3MoP8O24
Space group P1 (No. 1), 36 atoms in the conventional cell
Cell: a = 7.189 Å, b = 7.247 Å, c = 9.434 Å, α = 98.85 °, β = 109.73 °, γ = 110.73 °
Li ×1 at 0.0396 0.5369 0.4978; neighbours 6 O at 1.96–2.13 Å
Li ×1 at 0.2118 0.9270 0.6993; neighbours 4 O at 1.85–1.95 Å
Li ×1 at 0.2348 0.5072 0.2938; neighbours 4 O at 1.89–1.96 Å
Mo ×1 at 0.4496 0.4506 0.0009; neighbours 6 O at 1.89–1.99 Å
P ×1 at 0.5472 0.7641 0.7783; neighbours 4 O at 1.45–1.61 Å
P ×1 at 0.2477 0.8123 0.0380; neighbours 4 O at 1.45–1.60 Å
P ×1 at 0.7679 0.2046 0.9610; neighbours 4 O at 1.45–1.59 Å
P ×1 at 0.9504 0.2534 0.7214; neighbours 4 O at 1.44–1.59 Å
P ×1 at 0.7443 0.7976 0.5506; neighbours 4 O at 1.46–1.64 Å
P ×1 at 0.9882 0.7672 0.2215; neighbours 4 O at 1.45–1.60 Å
P ×1 at 0.5281 0.2318 0.2781; neighbours 4 O at 1.45–1.59 Å
P ×1 at 0.2438 0.1902 0.4512; neighbours 4 O at 1.46–1.65 Å
O ×1 at 0.9936 0.4393 0.6744; neighbours 1 P at 1.44 Å, 1 Li at 1.99 Å
O ×1 at 0.5319 0.7017 0.4137; neighbours 1 P at 1.46 Å, 1 Li at 1.89 Å
O ×1 at 0.7272 0.7797 0.7163; neighbours 2 P at 1.57–1.63 Å
O ×1 at 0.1935 0.3683 0.4422; neighbours 1 P at 1.46 Å, 2 Li at 1.89–2.04 Å
O ×1 at 0.8381 0.0488 0.5846; neighbours 2 P at 1.54–1.64 Å
O ×1 at 0.3152 0.6353 0.0492; neighbours 1 P at 1.53 Å, 1 Mo at 1.99 Å
O ×1 at 0.9797 0.3184 0.0960; neighbours 1 P at 1.45 Å, 1 Li at 1.96 Å
O ×1 at 0.0528 0.0022 0.2876; neighbours 2 P at 1.56–1.65 Å
O ×1 at 0.9246 0.7468 0.5516; neighbours 1 P at 1.46 Å, 2 Li at 1.87–2.05 Å
O ×1 at 0.3563 0.7704 0.6635; neighbours 1 P at 1.45 Å, 2 Li at 1.85–2.13 Å
O ×1 at 0.0268 0.7466 0.0639; neighbours 2 P at 1.60 Å
O ×1 at 0.5826 0.2642 0.9563; neighbours 1 P at 1.53 Å, 1 Mo at 1.98 Å
O ×1 at 0.7633 0.3228 0.3276; neighbours 1 P at 1.45 Å, 1 Li at 1.96 Å
O ×1 at 0.7332 0.6556 0.1516; neighbours 1 P at 1.56 Å, 1 Mo at 1.91 Å
O ×1 at 0.6764 0.9619 0.9358; neighbours 2 P at 1.59–1.61 Å
O ×1 at 0.4010 0.3217 0.1635; neighbours 1 P at 1.55 Å, 1 Mo at 1.98 Å
O ×1 at 0.1655 0.2597 0.8487; neighbours 1 P at 1.59 Å, 1 Mo at 1.89 Å
O ×1 at 0.2184 0.8824 0.8995; neighbours 1 P at 1.45 Å, 1 Li at 1.95 Å
O ×1 at 0.4611 0.2360 0.4192; neighbours 2 P at 1.56–1.62 Å
O ×1 at 0.4244 0.9876 0.1971; neighbours 2 P at 1.57–1.59 Å
O ×1 at 0.5136 0.5811 0.8436; neighbours 1 P at 1.52 Å, 1 Mo at 1.97 Å
O ×1 at 0.2779 0.1212 0.5913; neighbours 1 P at 1.46 Å, 1 Li at 1.88 Å
O ×1 at 0.1072 0.6865 0.3323; neighbours 1 P at 1.45 Å, 2 Li at 1.89–2.12 Å
O ×1 at 0.7822 0.2188 0.7988; neighbours 2 P at 1.58 Å
Volume 411.3 Å³ per formula unit, formation energy -8204 kJ/mol

UH2O4
Space group P1 (No. 1), 7 atoms in the conventional cell
Cell: a = 3.714 Å, b = 3.847 Å, c = 5.082 Å, α = 102.54 °, β = 102.05 °, γ = 90.66 °
U ×1 at 0.8354 0.1259 0.1466; neighbours 8 O at 1.89–2.59 Å
H ×1 at 0.0815 0.8336 0.5877; neighbours 1 O at 0.99 Å
H ×1 at 0.4827 0.3840 0.6019; neighbours 1 O at 0.98 Å
O ×1 at 0.8922 0.7659 0.4150; neighbours 1 H at 0.99 Å, 2 U at 2.13–2.53 Å
O ×1 at 0.3873 0.2814 0.4050; neighbours 1 H at 0.98 Å, 2 U at 2.19–2.33 Å
O ×1 at 0.8162 0.4539 0.9154; neighbours 2 U at 1.89–2.59 Å
O ×1 at 0.3312 0.9576 0.9307; neighbours 2 U at 1.98–2.36 Å
Volume 69.2 Å³ per formula unit, formation energy -1456 kJ/mol

PtSiTe
Space group Pbca (No. 61), 24 atoms in the conventional cell
Cell: a = 6.133 Å, b = 6.221 Å, c = 12.417 Å
Si ×8 at 0.8709 0.3322 0.9389; neighbours 3 Pt at 2.38–2.41 Å, 1 Te at 2.59 Å
Te ×8 at 0.6173 0.0825 0.6751; neighbours 1 Si at 2.59 Å, 3 Pt at 2.68–2.75 Å
Pt ×8 at 0.5234 0.3128 0.3849; neighbours 3 Si at 2.38–2.41 Å, 3 Te at 2.68–2.75 Å
Volume 59.2 Å³ per formula unit, formation energy -159 kJ/mol